## Relaxed crystal structures (computed, ±3 kJ/mol per atom)

MgFe4P12O36
Space group P1 (No. 1), 53 atoms in the conventional cell
Cell: a = 8.404 Å, b = 8.507 Å, c = 8.658 Å, α = 89.81 °, β = 89.54 °, γ = 89.33 °
Mg ×1; neighbours 6 O at 1.94–2.28 Å
Fe ×1; neighbours 6 O at 2.04–2.30 Å
Fe ×1; neighbours 6 O at 1.95–2.26 Å
Fe ×1; neighbours 6 O at 2.01–2.15 Å
Fe ×1; neighbours 6 O at 1.97–2.09 Å
P ×1; neighbours 4 O at 1.48–1.60 Å
P ×1; neighbours 4 O at 1.47–1.63 Å
P ×1; neighbours 4 O at 1.47–1.60 Å
P ×1; neighbours 4 O at 1.47–1.62 Å
P ×1; neighbours 4 O at 1.47–1.65 Å
P ×1; neighbours 4 O at 1.48–1.65 Å
P ×1; neighbours 4 O at 1.47–1.64 Å
P ×1; neighbours 4 O at 1.46–1.61 Å
P ×1; neighbours 4 O at 1.48–1.62 Å
P ×1; neighbours 4 O at 1.47–1.63 Å
P ×1; neighbours 4 O at 1.47–1.59 Å
P ×1; neighbours 4 O at 1.48–1.59 Å
O ×1; neighbours 1 P at 1.51 Å, 1 Mg at 1.96 Å, 1 Fe at 2.30 Å
O ×1; neighbours 2 P at 1.58 Å
O ×1; neighbours 1 P at 1.47 Å, 1 Fe at 2.04 Å
O ×1; neighbours 1 P at 1.47 Å, 1 Fe at 2.10 Å
O ×1; neighbours 2 P at 1.59 Å
O ×1; neighbours 1 P at 1.48 Å, 1 Fe at 2.01 Å
O ×1; neighbours 1 P at 1.48 Å, 1 Fe at 2.01 Å
O ×1; neighbours 1 P at 1.48 Å, 1 Fe at 2.12 Å
O ×1; neighbours 1 P at 1.47 Å, 1 Fe at 2.04 Å
O ×1; neighbours 2 P at 1.54–1.65 Å
O ×1; neighbours 1 P at 1.48 Å, 1 Fe at 2.09 Å
O ×1; neighbours 1 P at 1.49 Å, 1 Fe at 1.97 Å
O ×1; neighbours 2 P at 1.57–1.61 Å
O ×1; neighbours 2 P at 1.62–1.64 Å, 1 Mg at 2.24 Å
O ×1; neighbours 1 P at 1.47 Å, 1 Fe at 2.01 Å
O ×1; neighbours 1 P at 1.46 Å, 1 Fe at 2.09 Å
O ×1; neighbours 2 P at 1.63–1.65 Å, 1 Mg at 2.16 Å
O ×1; neighbours 1 P at 1.47 Å, 1 Fe at 2.03 Å
O ×1; neighbours 1 P at 1.48 Å, 1 Fe at 2.06 Å
O ×1; neighbours 1 P at 1.47 Å, 1 Fe at 2.10 Å
O ×1; neighbours 1 P at 1.51 Å, 1 Mg at 1.94 Å, 1 Fe at 2.15 Å
O ×1; neighbours 2 P at 1.57–1.59 Å
O ×1; neighbours 2 P at 1.60–1.63 Å, 1 Mg at 2.28 Å
O ×1; neighbours 1 P at 1.49 Å, 1 Fe at 1.95 Å
O ×1; neighbours 1 P at 1.47 Å, 1 Fe at 1.98 Å
O ×1; neighbours 1 P at 1.48 Å, 1 Fe at 2.07 Å
O ×1; neighbours 1 P at 1.49 Å, 1 Fe at 1.99 Å
O ×1; neighbours 2 P at 1.59 Å
O ×1; neighbours 1 P at 1.51 Å, 1 Mg at 2.21 Å, 1 Fe at 2.26 Å
O ×1; neighbours 1 P at 1.50 Å, 1 Fe at 1.97 Å
O ×1; neighbours 2 P at 1.59–1.60 Å
O ×1; neighbours 2 P at 1.56–1.62 Å
O ×1; neighbours 1 P at 1.47 Å, 1 Fe at 2.06 Å
O ×1; neighbours 1 P at 1.47 Å, 1 Fe at 2.12 Å
O ×1; neighbours 2 P at 1.59 Å
O ×1; neighbours 1 P at 1.49 Å, 1 Fe at 1.98 Å
Volume 618.9 Å³ per formula unit, formation energy -11905 kJ/mol

MgCd2Fe4O8
Space group Cm (No. 8), 30 atoms in the conventional cell
Cell: a = 10.418 Å, b = 6.020 Å, c = 7.481 Å, β = 133.34 °
Mg ×2; neighbours 6 O at 2.02–2.17 Å
Cd ×2; neighbours 4 O at 2.02–2.25 Å
Cd ×2; neighbours 6 O at 2.33–2.44 Å
Fe ×4; neighbours 6 O at 1.97–2.11 Å
Fe ×2; neighbours 6 O at 1.98–2.14 Å
Fe ×2; neighbours 4 O at 1.91–2.13 Å
O ×2; neighbours 3 Fe at 2.04–2.10 Å, 2 Cd at 2.25–2.37 Å
O ×4; neighbours 2 Fe at 2.05–2.14 Å, 1 Mg at 2.06 Å, 2 Cd at 2.19–2.33 Å
O ×2; neighbours 3 Fe at 1.91–2.03 Å, 1 Mg at 2.02 Å
O ×4; neighbours 3 Fe at 2.05–2.13 Å, 1 Mg at 2.17 Å, 1 Cd at 2.34 Å
O ×2; neighbours 3 Fe at 2.01–2.11 Å, 1 Mg at 2.16 Å, 1 Cd at 2.44 Å
O ×2; neighbours 3 Fe at 1.97 Å, 1 Cd at 2.02 Å
Volume 170.6 Å³ per formula unit, formation energy -2366 kJ/mol

MnInO3
Space group P6_3cm (No. 185), 30 atoms in the conventional cell
Cell: a = 5.870 Å, c = 11.461 Å
Mn ×6; neighbours 5 O at 1.89–1.98 Å
In ×2; neighbours 7 O at 2.19–2.35 Å
In ×4; neighbours 7 O at 2.19–2.56 Å
O ×2; neighbours 3 Mn at 1.98 Å, 1 In at 2.35 Å
O ×4; neighbours 3 Mn at 1.96 Å, 1 In at 2.56 Å
O ×6; neighbours 1 Mn at 1.90 Å, 3 In at 2.19 Å
O ×6; neighbours 1 Mn at 1.89 Å, 3 In at 2.20–2.22 Å
Volume 57.0 Å³ per formula unit, formation energy -958 kJ/mol

Sr5MnFe4O10
Space group Pmmm (No. 47), 20 atoms in the conventional cell
Cell: a = 3.445 Å, b = 3.968 Å, c = 19.875 Å
Sr ×1; neighbours 8 O at 2.63 Å
Sr ×2; neighbours 8 O at 2.62 Å
Sr ×2; neighbours 8 O at 2.63–2.65 Å
Mn ×1; neighbours 4 O at 1.95–1.98 Å
Fe ×2; neighbours 4 O at 1.98–2.01 Å
Fe ×2; neighbours 4 O at 1.98 Å
O ×1; neighbours 2 Fe at 1.99 Å, 4 Sr at 2.63 Å
O ×1; neighbours 2 Mn at 1.98 Å, 4 Sr at 2.62 Å
O ×2; neighbours 1 Mn at 1.95 Å, 1 Fe at 2.01 Å, 4 Sr at 2.63 Å
O ×2; neighbours 2 Fe at 1.99 Å, 4 Sr at 2.63 Å
O ×2; neighbours 2 Fe at 1.98 Å, 4 Sr at 2.62–2.65 Å
O ×2; neighbours 2 Fe at 1.98 Å, 4 Sr at 2.63 Å
Volume 271.7 Å³ per formula unit, formation energy -4512 kJ/mol

Rb6LiPr11Se12Cl16O36
Space group I4/mcm (No. 140), 328 atoms in the conventional cell
Cell: a = 15.813 Å, c = 24.491 Å
Rb ×16; neighbours 8 Cl at 3.33–3.66 Å
Rb ×8; neighbours 8 Cl at 3.27–3.57 Å
Li ×4; neighbours 8 O at 2.48 Å
Pr ×16; neighbours 10 O at 2.44–2.77 Å
Pr ×16; neighbours 4 O at 2.45–2.48 Å, 4 Cl at 2.82–2.95 Å
Pr ×8; neighbours 10 O at 2.49–2.60 Å
Pr ×4; neighbours 8 O at 2.41 Å
Se ×16; neighbours 3 O at 1.70 Å
Se ×32; neighbours 3 O at 1.68–1.73 Å
Cl ×32; neighbours 1 Pr at 2.82 Å, 3 Rb at 3.27–3.66 Å
Cl ×16; neighbours 1 Pr at 2.88 Å, 3 Rb at 3.37–3.57 Å
Cl ×8; neighbours 4 Rb at 3.36 Å
Cl ×8; neighbours 2 Pr at 2.95 Å, 2 Rb at 3.34 Å
O ×32; neighbours 1 Se at 1.70 Å, 2 Pr at 2.44–2.52 Å
O ×32; neighbours 1 Se at 1.70 Å, 2 Pr at 2.48–2.50 Å, 1 Li at 2.48 Å
O ×32; neighbours 1 Se at 1.73 Å, 3 Pr at 2.45–2.60 Å
O ×32; neighbours 1 Se at 1.68 Å, 2 Pr at 2.41–2.52 Å
O ×16; neighbours 1 Se at 1.70 Å, 3 Pr at 2.49–2.77 Å
Volume 1531.1 Å³ per formula unit, formation energy -17873 kJ/mol

CaMgC2O6
Space group R-3 (No. 148), 30 atoms in the conventional cell
Cell: a = 4.792 Å, c = 15.881 Å
Ca ×3; neighbours 6 O at 2.37 Å
Mg ×3; neighbours 6 O at 2.07 Å
C ×6; neighbours 3 O at 1.28 Å
O ×18; neighbours 1 C at 1.28 Å, 1 Mg at 2.07 Å, 1 Ca at 2.37 Å
Volume 105.3 Å³ per formula unit, formation energy -2350 kJ/mol